## Crystal structure (calculated, ±0.7 kcal/mol per atom)

Li2WS4
Space group P-42m (No. 111), 7 atoms in the conventional cell
Cell: a = 5.941 Å, c = 5.168 Å
Li ×2 at 0.0000 0.5000 0.0000; neighbours 4 S at 2.45 Å
W ×1 at 0.5000 0.5000 0.0000; neighbours 4 S at 2.20 Å
S ×4 at 0.7161 0.7161 0.2391; neighbours 1 W at 2.20 Å, 2 Li at 2.45 Å
Volume 182.4 Å³ per formula unit, formation energy -139 kcal/mol